## Lowest-energy products of mixtures of solids, 0 K (computed)

Tb2O3 + Ho2O3: no products of lower energy found
Y2S3 + 2 Cs → Cs2S + 2 YS   -0.70 ± 0.2 eV
Rh2S3 + 2 Nd → 2 Rh + Nd2S3   -9.20 ± 0.2 eV
CuF2 + 2 Rb → Cu + 2 RbF   -5.96 ± 0.1 eV
AcI3 + SrI2: no products of lower energy found
Sb2Se3 + WSe2: no products of lower energy found
AsF3 + Bi → As + BiF3   -0.47 ± 0.1 eV
AcI3 + Pt: no products of lower energy found


TaCl5 + 5 Na → Ta + 5 NaCl   -285 ± 5 kcal/mol
P2S5 + Nd2S3 → 2 NdPS4   -40 ± 6 kcal/mol
EuF2 + SmF3: no products of lower energy found
Yb2O3 + CoO: no products of lower energy found
As2Se3 + 3 Pm2Se3 → 2 As + 6 PmSe2   -11 ± 18 kcal/mol
Lu2O3 + 2 MnO2 → Lu2Mn2O7   -24 ± 4 kcal/mol


Sm2Te3 + Na2Te -> 2 NaSmTe2   -64 ± 20 kJ/mol
Zn3N2 + GdN: no products of lower energy found
Ag2O + Sb2O5 -> 2 AgSbO3   -138 ± 16 kJ/mol


Ce2Se3 + MgSe: no products of lower energy found

RuF4 + Pu → Ru + PuF4
Formation energies (eV): RuF4 -8.23; Pu 0.00; Ru 0.00; PuF4 -18.99.
ΔE = 1×(0.00) + 1×(-18.99) − 1×(-8.23) − 1×(0.00) = -10.76 ± 0.12 eV

ZnBr2 + WBr4: no products of lower energy found

Lu2Te3 + BeTe: no products of lower energy found

BeS + Co2S3: no products of lower energy found

MnI2 + Ga: no products of lower energy found

ZrSe2 + Lu2Se3: no products of lower energy found

LuF3 + Nd → Lu + NdF3
Formation energies (eV): LuF3 -17.44532; Nd 0.00000; Lu 0.00000; NdF3 -17.61044.
ΔE = 1×(0.00000) + 1×(-17.61044) − 1×(-17.44532) − 1×(0.00000) ≈ -0.17 ± 0.1 eV

InBr3 + FeBr2: no products of lower energy found

La2Se3 + Ho → HoSe + 2 LaSe
Formation energies (eV): La2Se3 -11.515; Ho 0.000; HoSe -4.046; LaSe -4.423.
ΔE = 1×(-4.046) + 2×(-4.423) − 1×(-11.515) − 1×(0.000) ≈ -1.38 ± 0.2 eV